# Crystal structure (calculated, ±0.03 eV/atom)

### Na6Zn2Ta4Si6S3O36
Space group P3c1 (No. 158), 114 atoms in the conventional cell
Cell: a = 8.849 Å, c = 21.899 Å
Na ×6; neighbours 8 O at 2.25–2.97 Å
Na ×2; neighbours 6 O at 2.44–2.69 Å
Na ×2; neighbours 6 O at 2.36–2.58 Å
Na ×2; neighbours 6 O at 2.47–2.49 Å
Ta ×2; neighbours 6 O at 1.87–2.11 Å
Ta ×2; neighbours 6 O at 1.91–2.05 Å
Ta ×2; neighbours 6 O at 1.93–1.97 Å
Ta ×2; neighbours 6 O at 1.87–2.13 Å
Zn ×2; neighbours 6 O at 2.03–2.09 Å
Zn ×2; neighbours 3 O at 1.90 Å
Si ×6; neighbours 4 O at 1.55–1.66 Å
Si ×6; neighbours 4 O at 1.58–1.68 Å
S ×6; neighbours 4 O at 1.44–1.51 Å
O ×6; neighbours 1 S at 1.46 Å, 1 Zn at 2.09 Å, 1 Na at 2.57 Å
O ×6; neighbours 1 S at 1.48 Å, 1 Ta at 2.11 Å
O ×6; neighbours 1 Si at 1.55 Å, 1 Zn at 1.90 Å
O ×6; neighbours 1 Si at 1.66 Å, 1 Ta at 1.91 Å, 1 Na at 2.75 Å
O ×6; neighbours 1 Si at 1.60 Å, 1 Ta at 1.97 Å, 1 Na at 2.55 Å
O ×6; neighbours 1 Si at 1.68 Å, 1 Ta at 1.87 Å, 1 Na at 2.97 Å
O ×6; neighbours 1 Si at 1.58 Å, 1 Zn at 2.03 Å, 3 Na at 2.25–2.45 Å
O ×6; neighbours 1 Si at 1.66 Å, 1 Ta at 1.87 Å, 1 Na at 2.69 Å
O ×6; neighbours 1 S at 1.44 Å, 1 Na at 2.36 Å
O ×6; neighbours 1 Si at 1.62 Å, 1 Ta at 2.05 Å, 3 Na at 2.31–2.93 Å
O ×6; neighbours 1 Si at 1.62 Å, 1 Ta at 1.93 Å, 1 Na at 2.49 Å
O ×6; neighbours 1 S at 1.51 Å, 1 Ta at 2.13 Å, 1 Na at 2.47 Å
Volume 742.6 Å³ per formula unit, formation energy −2.548 eV/atom